## Relaxed crystal structure (calculated, machine-learned potential, ±0.03 eV per atom)

### CdLaMn2O6
Space group P1 (No. 1), 10 atoms in the conventional cell
Cell: a = 5.353 Å, b = 5.359 Å, c = 5.374 Å, α = 60.19 °, β = 60.26 °, γ = 60.37 °
La ×1; neighbours 12 O at 2.38–3.01 Å
Mn ×1; neighbours 6 O at 1.92–1.95 Å
Mn ×1; neighbours 6 O at 1.92–1.95 Å
Cd ×1; neighbours 4 O at 2.25–2.61 Å
O ×1; neighbours 2 Mn at 1.95 Å, 1 Cd at 2.27 Å, 2 La at 2.68–2.74 Å
O ×1; neighbours 2 Mn at 1.95 Å, 1 Cd at 2.25 Å, 2 La at 2.72–2.74 Å
O ×1; neighbours 2 Mn at 1.95 Å, 1 Cd at 2.27 Å, 2 La at 2.68–2.75 Å
O ×1; neighbours 2 Mn at 1.92 Å, 2 La at 2.38–3.01 Å
O ×1; neighbours 2 Mn at 1.92 Å, 2 La at 2.40–2.99 Å, 1 Cd at 2.61 Å
O ×1; neighbours 2 Mn at 1.92 Å, 2 La at 2.40–2.98 Å
Volume 109.7 Å³ per formula unit, formation energy −23.27 eV per formula unit